Relaxed crystal structure (calculated, machine-learned potential, ±3 kJ/mol per atom)

Sr5Ir3O11
Space group P4/mmm (No. 123), 19 atoms in the conventional cell
Cell: a = 3.910 Å, c = 16.527 Å
Sr ×2 at 0.5000 0.5000 0.7298; neighbours 9 O at 2.41–2.78 Å
Sr ×1 at 0.5000 0.5000 0.5000; neighbours 12 O at 2.76–2.79 Å
Sr ×2 at 0.0000 0.0000 0.1101; neighbours 9 O at 2.40–2.77 Å
Ir ×1 at 0.5000 0.5000 0.0000; neighbours 6 O at 1.95–2.05 Å
Ir ×2 at 0.0000 0.0000 0.6229; neighbours 6 O at 1.96–2.03 Å
O ×4 at 0.5000 0.0000 0.6203; neighbours 2 Ir at 1.96 Å, 4 Sr at 2.66–2.79 Å
O ×2 at 0.5000 0.5000 0.8760; neighbours 1 Ir at 2.05 Å, 5 Sr at 2.41–2.77 Å
O ×2 at 0.0000 0.5000 0.0000; neighbours 2 Ir at 1.95 Å, 4 Sr at 2.67 Å
O ×2 at 0.0000 0.0000 0.7445; neighbours 1 Ir at 2.01 Å, 5 Sr at 2.40–2.78 Å
O ×1 at 0.0000 0.0000 0.5000; neighbours 2 Ir at 2.03 Å, 4 Sr at 2.76 Å
Volume 252.7 Å³ per formula unit, formation energy −3803 kJ/mol